Relaxed crystal structures (calculated, ±0.03 eV per atom)

### K2HfF6
Space group Fm-3m (No. 225), 36 atoms in the conventional cell
Cell: a = 8.473 Å
K ×8 at 0.7500 0.2500 0.2500; neighbours 12 F at 3.00 Å
Hf ×4 at 0.5000 0.0000 0.0000; neighbours 6 F at 1.99 Å
F ×24 at 0.0000 0.2657 0.0000; neighbours 1 Hf at 1.99 Å, 4 K at 3.00 Å
Volume 152.1 Å³ per formula unit, formation energy -32.25 eV per formula unit
Same arrangement of atoms: Cs2ZrCl6, Cs2ReCl6, Rb2TeCl6, Cs2ZrI6

### K5Hf3OF17
Space group Pnma (No. 62), 104 atoms in the conventional cell
Cell: a = 8.392 Å, b = 15.195 Å, c = 13.050 Å
K ×8 at 0.3394 0.1228 0.7668; neighbours 8 F at 2.56–3.26 Å, 1 O at 3.07 Å
K ×8 at 0.0950 0.5633 0.5915; neighbours 9 F at 2.58–3.28 Å
K ×4 at 0.1364 0.2500 0.2411; neighbours 9 F at 2.64–3.32 Å
Hf ×8 at 0.4137 0.0617 0.3961; neighbours 7 F at 1.99–2.16 Å
Hf ×4 at 0.1415 0.2500 0.5502; neighbours 7 F at 1.98–2.15 Å
O ×4 at 0.3450 0.7500 0.4059; neighbours 2 K at 3.07 Å
F ×8 at 0.4301 0.0443 0.5592; neighbours 2 Hf at 2.15 Å, 2 K at 3.06–3.28 Å
F ×8 at 0.4286 0.9805 0.2742; neighbours 1 Hf at 2.02 Å, 3 K at 2.56–2.74 Å
F ×8 at 0.3753 0.1410 0.2748; neighbours 1 Hf at 2.02 Å, 3 K at 2.64–2.75 Å
F ×8 at 0.2870 0.1666 0.4552; neighbours 2 Hf at 2.07–2.15 Å, 1 K at 3.32 Å
F ×8 at 0.2044 0.9998 0.4126; neighbours 1 Hf at 2.00 Å, 3 K at 2.69 Å
F ×8 at 0.6196 0.1259 0.4029; neighbours 1 Hf at 1.99 Å, 2 K at 2.58–2.67 Å
F ×4 at 0.3411 0.2500 0.6316; neighbours 1 Hf at 1.98 Å, 2 K at 2.62 Å
F ×8 at 0.0537 0.3726 0.5702; neighbours 1 Hf at 2.02 Å, 3 K at 2.64–2.93 Å
F ×4 at 0.9964 0.2500 0.4267; neighbours 1 Hf at 2.02 Å, 3 K at 2.69–2.95 Å
F ×4 at 0.0473 0.2500 0.6938; neighbours 1 Hf at 2.03 Å, 4 K at 2.65–3.26 Å
Volume 416.0 Å³ per formula unit, formation energy -90.27 eV per formula unit

### K2HfO2F5
Space group Pbca (No. 61), 80 atoms in the conventional cell
Cell: a = 8.399 Å, b = 13.355 Å, c = 11.553 Å
K ×8 at 0.1008 0.9014 0.0897; neighbours 6 F at 2.55–2.79 Å, 1 O at 2.96 Å
K ×8 at 0.3340 0.6914 0.2387; neighbours 7 F at 2.52–3.19 Å, 3 O at 2.88–3.48 Å
Hf ×8 at 0.0976 0.8663 0.4623; neighbours 5 F at 1.98–2.04 Å, 2 O at 2.15 Å
O ×8 at 0.0289 0.0203 0.4424; neighbours 1 O at 1.52 Å, 2 Hf at 2.15 Å, 1 K at 3.48 Å
O ×8 at 0.3850 0.0275 0.2695; neighbours 3 K at 2.88–3.22 Å
F ×8 at 0.1977 0.8891 0.3066; neighbours 1 Hf at 2.01 Å, 2 K at 2.64–2.98 Å
F ×8 at 0.5666 0.7942 0.8835; neighbours 1 Hf at 2.04 Å, 3 K at 2.58–2.66 Å
F ×8 at 0.1461 0.7773 0.9148; neighbours 1 Hf at 2.04 Å, 3 K at 2.61–3.19 Å
F ×8 at 0.8118 0.9095 0.9714; neighbours 1 Hf at 2.04 Å, 3 K at 2.72–2.79 Å
F ×8 at 0.3850 0.8358 0.1038; neighbours 1 Hf at 1.98 Å, 2 K at 2.52–2.55 Å
Volume 162.0 Å³ per formula unit, formation energy -27.89 eV per formula unit

### LaHf2F11
Space group Ibam (No. 72), 56 atoms in the conventional cell
Cell: a = 7.733 Å, b = 10.048 Å, c = 11.102 Å
La ×4 at 0.5000 0.0000 0.2500; neighbours 8 F at 2.41 Å
Hf ×8 at 0.1318 0.1804 0.0000; neighbours 7 F at 2.02–2.09 Å
F ×16 at 0.2616 0.0766 0.1272; neighbours 1 Hf at 2.02 Å, 1 La at 2.42 Å
F ×4 at 0.0000 0.0000 0.0000; neighbours 2 Hf at 2.08 Å
F ×8 at 0.3688 0.2803 0.0000; neighbours 2 Hf at 2.07–2.09 Å
F ×16 at 0.1018 0.3126 0.1349; neighbours 1 Hf at 2.02 Å, 1 La at 2.41 Å
Volume 215.7 Å³ per formula unit, formation energy -57.95 eV per formula unit

### LaHfF7
Space group P2_1 (No. 4), 18 atoms in the conventional cell
Cell: a = 6.315 Å, b = 5.852 Å, c = 8.478 Å, β = 102.19 °
La ×2 at 0.1589 0.1999 0.6876; neighbours 8 F at 2.31–2.48 Å
Hf ×2 at 0.3102 0.2106 0.2233; neighbours 6 F at 1.99 Å
F ×2 at 0.9347 0.3713 0.4686; neighbours 2 La at 2.31–2.34 Å
F ×2 at 0.4547 0.9396 0.7732; neighbours 1 Hf at 2.00 Å, 1 La at 2.40 Å
F ×2 at 0.4615 0.4681 0.7587; neighbours 1 Hf at 2.01 Å, 1 La at 2.45 Å
F ×2 at 0.9330 0.4892 0.7859; neighbours 1 Hf at 2.00 Å, 1 La at 2.47 Å
F ×2 at 0.2601 0.2003 0.9835; neighbours 1 Hf at 1.99 Å, 1 La at 2.45 Å
F ×2 at 0.3560 0.2196 0.4637; neighbours 1 Hf at 2.00 Å, 1 La at 2.48 Å
F ×2 at 0.8910 0.9777 0.7905; neighbours 1 Hf at 2.00 Å, 1 La at 2.44 Å
Volume 153.1 Å³ per formula unit, formation energy -37.70 eV per formula unit

### MnHf3F6
Space group C2 (No. 5), 20 atoms in the conventional cell
Cell: a = 8.927 Å, b = 5.324 Å, c = 8.103 Å, β = 118.61 °
Hf ×2 at 0.5000 0.4825 0.0000; neighbours 6 F at 1.93–2.08 Å
Hf ×4 at 0.8510 0.3545 0.5424; neighbours 2 F at 2.06–2.17 Å
Mn ×2 at 0.5000 0.3522 0.5000
F ×4 at 0.2868 0.3767 0.7623; neighbours 2 Hf at 2.03–2.17 Å
F ×4 at 0.0339 0.2909 0.1725; neighbours 2 Hf at 2.06–2.08 Å
F ×4 at 0.6212 0.3094 0.8902; neighbours 1 Hf at 1.93 Å
Volume 169.0 Å³ per formula unit, formation energy -24.79 eV per formula unit

### MnHf3F6
Space group R32 (No. 155), 30 atoms in the conventional cell
Cell: a = 5.587 Å, c = 20.100 Å
Hf ×9 at 0.9989 0.3322 0.1667; neighbours 2 F at 1.99 Å
Mn ×3 at 0.0000 0.0000 0.0000; neighbours 6 F at 2.13 Å
F ×18 at 0.6688 0.6264 0.2648; neighbours 1 Hf at 1.99 Å, 1 Mn at 2.13 Å
Volume 181.1 Å³ per formula unit, formation energy -24.57 eV per formula unit
Same arrangement of atoms: MnZr3F6

### HfNF5
Space group P2_1/c (No. 14), 28 atoms in the conventional cell
Cell: a = 7.456 Å, b = 8.220 Å, c = 8.276 Å, β = 115.40 °
Hf ×4 at 0.9971 0.2565 0.7447; neighbours 6 F at 1.90–2.12 Å
N ×4 at 0.5431 0.0345 0.7569; neighbours 1 F at 1.32 Å
F ×4 at 0.7278 0.3212 0.6153; neighbours 1 Hf at 1.90 Å
F ×4 at 0.9615 0.0120 0.7287; neighbours 2 Hf at 2.02–2.12 Å
F ×4 at 0.9958 0.2495 0.4896; neighbours 2 Hf at 2.03–2.11 Å
F ×4 at 0.3725 0.9950 0.6222; neighbours 1 N at 1.32 Å
F ×4 at 0.2778 0.2557 0.8289; neighbours 1 Hf at 1.90 Å
Volume 114.6 Å³ per formula unit, formation energy -16.67 eV per formula unit